# Polymorphs of LiCu2O2 (calculated, from a machine-learned potential, ±0.8 kcal/mol)

A) Pnma, 49.8 Å³ per formula unit, energy above the lowest 0.0 kcal/mol
   Li: 5 O at 2.04–2.08 Å
   Cu: 5 O at 1.97–2.47 Å
   Cu: 2 O at 1.85 Å
   O: 4 Cu at 1.85–2.47 Å, 2 Li at 2.08 Å
   O: 3 Cu at 1.86–1.97 Å, 3 Li at 2.04–2.08 Å
B) P4_2/nmc, 49.8 Å³ per formula unit, energy above the lowest 0.0 kcal/mol
   Li: 5 O at 2.04–2.08 Å
   Cu: 2 O at 1.85 Å
   Cu: 5 O at 1.97–2.46 Å
   O: 4 Cu at 1.85–2.46 Å, 2 Li at 2.08 Å
   O: 3 Cu at 1.86–1.97 Å, 3 Li at 2.04–2.08 Å

* * *

# Polymorphs of Li4Cu3O6 (±2 kcal/mol)

A) Cm, 135.0 Å³ per formula unit, energy above the lowest 9.4 kcal/mol; a = 10.024 Å, b = 3.395 Å, c = 8.247 Å, β = 105.9 °
   Li: 4 O at 1.87–2.04 Å
   Cu: 4 O at 1.80–1.95 Å
   O: 2 Cu at 1.80–1.95 Å, 2 to 3 Li at 1.87–2.04 Å

B) P1, 130.2 Å³ per formula unit, energy above the lowest 0.0 kcal/mol; a = 6.452 Å, b = 6.456 Å, c = 7.229 Å, α = 69.0 °, β = 68.3 °, γ = 78.7 °
   Li: 4 to 5 O at 1.87–2.28 Å
   Cu: 4 O at 1.81–1.95 Å
   O: 2 Cu at 1.81–1.95 Å, 2 to 3 Li at 1.87–2.28 Å

C) C2/m, 129.1 Å³ per formula unit, energy above the lowest 2.9 kcal/mol; a = 9.994 Å, b = 8.248 Å, c = 7.272 Å, β = 120.5 °
   Li: 4 to 6 O at 1.88–2.41 Å
   Cu: 4 O at 1.80–1.96 Å
   O: 2 Cu at 1.80–1.96 Å, 2 to 4 Li at 1.88–2.41 Å

* * *

# Polymorphs of Li2CuO2 (±3 kJ/mol)

A) I4/mmm, 55.1 Å³ per formula unit, energy above the lowest 283.8 kJ/mol
   Li: 2 O at 1.77 Å
   Cu: 4 O at 1.97 Å
   O: 2 Li at 1.77 Å, 2 Cu at 1.97 Å

B) Immm, 48.1 Å³ per formula unit, energy above the lowest 0.0 kJ/mol
   Li: 4 O at 1.93–1.95 Å
   Cu: 4 O at 1.95 Å
   O: 4 Li at 1.93–1.95 Å, 2 Cu at 1.95 Å

C) C2/m, 44.9 Å³ per formula unit, energy above the lowest 13.1 kJ/mol
   Li: 4 O at 1.95–1.97 Å
   Cu: 4 O at 1.96 Å
   O: 4 Li at 1.95–1.97 Å, 2 Cu at 1.96 Å

* * *

# Crystal structures (±1.2 kcal/mol per atom)

Mg2Cu
Space group Fddd (No. 70), 48 atoms in the conventional cell
Cell: a = 5.235 Å, b = 9.012 Å, c = 18.197 Å
Mg ×16; neighbours 4 Cu at 2.70–2.73 Å, 11 Mg at 3.00–3.38 Å
Mg ×16; neighbours 4 Cu at 2.71–2.75 Å, 11 Mg at 2.98–3.38 Å
Cu ×16; neighbours 2 Cu at 2.61 Å, 8 Mg at 2.70–2.75 Å
Volume 53.7 Å³ per formula unit, formation energy -7 kcal/mol

Gd3Er
Space group Pm-3m (No. 221), 4 atoms in the conventional cell
Cell: a = 5.020 Å
Gd ×3; neighbours 8 Gd at 3.55 Å, 4 Er at 3.55 Å
Er ×1; neighbours 12 Gd at 3.55 Å
Volume 126.5 Å³ per formula unit, formation energy 4 kcal/mol
Same arrangement of atoms: Dy3Zr, PmSm3, KPr3, Ba3Yb